Crystal structures (calculated, ±1.2 kcal/mol per atom)

Y5Ir3
Space group P6_3/mcm (No. 193), 16 atoms in the conventional cell
Cell: a = 8.272 Å, c = 6.194 Å
Y ×4 at 0.6667 0.3333 0.5000; neighbours 6 Ir at 2.98 Å, 8 Y at 3.10–3.48 Å
Y ×6 at 0.7423 0.7423 0.2500; neighbours 5 Ir at 2.86–3.29 Å, 10 Y at 3.48–3.76 Å
Ir ×6 at 0.3922 0.3922 0.2500; neighbours 9 Y at 2.86–3.29 Å
Volume 183.5 Å³ per formula unit, formation energy −126 kcal/mol

---

K2BaNiN6O12
Space group P1 (No. 1), 22 atoms in the conventional cell
Cell: a = 7.179 Å, b = 7.284 Å, c = 7.668 Å, α = 113.93 °, β = 103.38 °, γ = 104.10 °
K ×1 at 0.6644 0.3507 0.1820; neighbours 11 O at 2.70–3.47 Å
K ×1 at 0.2474 0.5513 0.7701; neighbours 8 O at 2.75–3.06 Å
Ba ×1 at 0.5239 0.9751 0.4941; neighbours 10 O at 2.73–2.94 Å
Ni ×1 at 0.9188 0.8400 0.9845; neighbours 4 N at 1.67–2.05 Å
N ×1 at 0.7352 0.8414 0.1431; neighbours 2 O at 1.24 Å, 1 Ni at 1.99 Å
N ×1 at 0.7557 0.5185 0.7721; neighbours 2 O at 1.25 Å, 1 Ni at 2.05 Å
N ×1 at 0.8104 0.9378 0.8149; neighbours 1 O at 1.21 Å, 1 Ni at 1.83 Å
N ×1 at 0.1688 0.9740 0.1377; neighbours 1 O at 1.19 Å, 1 Ni at 1.67 Å
N ×1 at 0.1983 0.5167 0.3444; neighbours 3 O at 1.24–1.27 Å
N ×1 at 0.2652 0.1171 0.7692; neighbours 3 O at 1.24–1.27 Å
O ×1 at 0.8113 0.4150 0.6319; neighbours 1 N at 1.25 Å, 2 K at 2.83–3.16 Å, 1 Ba at 2.94 Å
O ×1 at 0.7469 0.7651 0.2617; neighbours 1 N at 1.24 Å, 1 K at 2.70 Å, 1 Ba at 2.90 Å
O ×1 at 0.6072 0.9312 0.1346; neighbours 1 N at 1.26 Å, 2 K at 2.84–3.01 Å, 1 Ba at 2.86 Å
O ×1 at 0.6002 0.4125 0.7861; neighbours 1 N at 1.25 Å, 1 Ba at 2.87 Å, 2 K at 2.94–3.19 Å
O ×1 at 0.3271 0.1283 0.2419; neighbours 1 N at 1.19 Å, 1 K at 2.81 Å, 1 Ba at 2.87 Å
O ×1 at 0.8225 0.1242 0.8810; neighbours 1 N at 1.21 Å, 1 Ba at 2.81 Å, 1 K at 2.89 Å
O ×1 at 0.1643 0.5954 0.2283; neighbours 1 N at 1.25 Å, 1 Ba at 2.83 Å, 1 K at 3.46 Å
O ×1 at 0.3834 0.5748 0.4607; neighbours 1 N at 1.27 Å, 1 Ba at 2.73 Å, 2 K at 2.82–3.47 Å
O ×1 at 0.2631 0.2680 0.9204; neighbours 1 N at 1.24 Å, 2 K at 2.75–2.86 Å
O ×1 at 0.1848 0.0864 0.5916; neighbours 1 N at 1.25 Å, 1 Ba at 2.91 Å, 1 K at 2.96 Å
O ×1 at 0.0556 0.3897 0.3534; neighbours 1 N at 1.24 Å, 2 K at 2.70–2.76 Å
O ×1 at 0.3570 0.9959 0.7940; neighbours 1 N at 1.27 Å, 1 Ba at 2.80 Å, 2 K at 2.89–3.06 Å
Volume 329.8 Å³ per formula unit, formation energy −389 kcal/mol

---

CaSn2S5
Space group Cm (No. 8), 48 atoms in the conventional cell
Cell: a = 23.115 Å, b = 4.970 Å, c = 10.175 Å, β = 93.00 °
Ca ×2 at 0.5038 0.5000 0.9575; neighbours 5 S at 2.85–3.06 Å
Ca ×2 at 0.6679 0.5000 0.4970; neighbours 7 S at 2.75–2.89 Å
Ca ×2 at 0.8490 0.0000 0.4984; neighbours 9 S at 2.86–3.20 Å
Sn ×2 at 0.6493 0.0000 0.8490; neighbours 6 S at 2.43–3.39 Å
Sn ×2 at 0.8733 0.5000 0.1611; neighbours 6 S at 2.48–3.10 Å
Sn ×2 at 0.7700 0.5000 0.8530; neighbours 6 S at 2.48–2.63 Å
Sn ×2 at 0.7375 0.0000 0.1563; neighbours 6 S at 2.52–2.69 Å
Sn ×2 at 0.9462 0.5000 0.6843; neighbours 6 S at 2.46–2.96 Å
Sn ×2 at 0.5301 0.0000 0.3508; neighbours 4 S at 2.49–2.58 Å
S ×2 at 0.9314 0.5000 0.4428; neighbours 3 Sn at 2.46–3.10 Å, 2 Ca at 3.20 Å
S ×2 at 0.6592 0.5000 0.7788; neighbours 3 Sn at 2.60–2.63 Å, 1 Ca at 2.89 Å
S ×2 at 0.8503 0.0000 0.2179; neighbours 3 Sn at 2.61–2.65 Å, 1 Ca at 2.86 Å
S ×2 at 0.7652 0.0000 0.9028; neighbours 4 Sn at 2.54–2.71 Å
S ×2 at 0.7455 0.5000 0.1023; neighbours 4 Sn at 2.55–2.98 Å
S ×2 at 0.9288 0.0000 0.7263; neighbours 2 Sn at 2.56 Å, 2 Ca at 2.85–2.89 Å
S ×2 at 0.5565 0.5000 0.3874; neighbours 2 Sn at 2.58 Å, 1 Ca at 2.75 Å
S ×2 at 0.8200 0.5000 0.6301; neighbours 1 S at 2.08 Å, 2 Sn at 2.60–2.94 Å, 2 Ca at 2.92 Å
S ×2 at 0.6821 0.0000 0.3665; neighbours 1 S at 2.09 Å, 1 Sn at 2.55 Å, 2 Ca at 2.84 Å
S ×2 at 0.5384 0.0000 0.8178; neighbours 2 Sn at 2.47–2.57 Å, 2 Ca at 2.99 Å
S ×2 at 0.9830 0.5000 0.1246; neighbours 2 Sn at 2.49–2.58 Å, 2 Ca at 3.06 Å
S ×2 at 0.8750 0.5000 0.9180; neighbours 3 Sn at 2.48–2.96 Å
S ×2 at 0.6317 0.0000 0.0821; neighbours 2 Sn at 2.43–2.52 Å
S ×2 at 0.7162 0.0000 0.5604; neighbours 1 S at 2.09 Å, 3 Ca at 2.79–3.16 Å, 1 Sn at 3.39 Å
S ×2 at 0.7884 0.5000 0.4347; neighbours 1 S at 2.08 Å, 3 Ca at 2.89–2.91 Å
Volume 194.6 Å³ per formula unit, formation energy −137 kcal/mol